## Relaxed crystal structures (computed, machine-learned potential, ±3 kJ/mol per atom)

### K2PbO6
Space group P-1 (No. 2), 9 atoms in the conventional cell
Cell: a = 5.294 Å, b = 5.319 Å, c = 6.792 Å, α = 67.76 °, β = 67.22 °, γ = 89.46 °
K ×2 at 0.2549 0.7481 0.4981
Pb ×1 at 0.0000 0.0000 0.0000
O ×2 at 0.5686 0.9027 0.9738
O ×2 at 0.8776 0.4284 0.0324
O ×2 at 0.1720 0.1771 0.6578
Volume 161.1 Å³ per formula unit, formation energy -686 kJ/mol

### BaBr2O6
Space group Fdd2 (No. 43), 72 atoms in the conventional cell
Cell: a = 12.050 Å, b = 13.531 Å, c = 7.771 Å
Ba ×8 at 0.0000 0.5000 0.7494
Br ×16 at 0.1950 0.4787 0.1929
O ×16 at 0.1230 0.4450 0.0240
O ×16 at 0.9750 0.1325 0.9846
O ×16 at 0.0379 0.1921 0.3681
Volume 158.4 Å³ per formula unit, formation energy -704 kJ/mol

### Ti4Te9I4O
Space group C2/c (No. 15), 72 atoms in the conventional cell
Cell: a = 22.073 Å, b = 6.207 Å, c = 19.204 Å, β = 123.67 °
Ti ×8 at 0.0671 0.9436 0.8648
Ti ×8 at 0.9236 0.6657 0.7666
Te ×4 at 0.0000 0.6944 0.2500
Te ×8 at 0.0316 0.3726 0.4389
Te ×8 at 0.3231 0.4837 0.6665
Te ×8 at 0.8305 0.6206 0.5929
Te ×8 at 0.0526 0.0135 0.1205
I ×8 at 0.6706 0.0642 0.2138
I ×8 at 0.1497 0.8261 0.5088
O ×4 at 0.0000 0.8041 0.7500
Volume 547.4 Å³ per formula unit, formation energy -1495 kJ/mol

## Relaxed crystal structure (±0.7 kcal/mol per atom)

### LiTi3O6
Space group Fddd (No. 70), 80 atoms in the conventional cell, origin choice 2
Cell: a = 5.522 Å, b = 9.176 Å, c = 16.529 Å
Li ×8 at 0.8750 0.8750 0.3750; neighbours 4 O at 1.91 Å
Ti ×16 at 0.1250 0.1250 0.4563; neighbours 6 O at 1.95–2.01 Å
Ti ×8 at 0.3750 0.3750 0.8750; neighbours 6 O at 1.98 Å
O ×32 at 0.8671 0.6609 0.5445; neighbours 1 Li at 1.91 Å, 3 Ti at 1.97–2.01 Å
O ×16 at 0.8750 0.5914 0.3750; neighbours 3 Ti at 1.95–1.99 Å
Volume 104.7 Å³ per formula unit, formation energy -716 kcal/mol